# Crystal structures (computed, machine-learned potential, ±1.2 kcal/mol per atom)

### MgAgSb
Space group F-43m (No. 216), 12 atoms in the conventional cell
Cell: a = 6.453 Å
Mg ×4; neighbours 4 Ag at 2.79 Å, 6 Sb at 3.23 Å
Ag ×4; neighbours 4 Sb at 2.79 Å, 4 Mg at 2.79 Å
Sb ×4; neighbours 4 Ag at 2.79 Å, 6 Mg at 3.23 Å
Volume 67.2 Å³ per formula unit, formation energy -19 kcal/mol

---

### MgScAg2
Space group Fm-3m (No. 225), 16 atoms in the conventional cell
Cell: a = 6.679 Å
Mg ×4; neighbours 8 Ag at 2.89 Å, 6 Sc at 3.34 Å
Sc ×4; neighbours 8 Ag at 2.89 Å, 6 Mg at 3.34 Å
Ag ×8; neighbours 4 Sc at 2.89 Å, 4 Mg at 2.89 Å, 6 Ag at 3.34 Å
Volume 74.5 Å³ per formula unit, formation energy -22 kcal/mol

# Crystal structures (±5 kJ/mol per atom)

Mg3Ag
Space group P6_3/mmc (No. 194), 8 atoms in the conventional cell
Cell: a = 6.129 Å, c = 4.862 Å
Mg ×6 at 0.1712 0.3424 0.2500; neighbours 4 Ag at 2.98–3.06 Å, 8 Mg at 2.98–3.15 Å
Ag ×2 at 0.6667 0.3333 0.2500; neighbours 12 Mg at 2.98–3.06 Å
Volume 79.1 Å³ per formula unit, formation energy -33 kJ/mol

Mg5Ag
Space group R32 (No. 155), 18 atoms in the conventional cell
Cell: a = 5.377 Å, c = 14.880 Å
Mg ×9 at 0.0000 0.6570 0.0000; neighbours 2 Ag at 3.04 Å, 10 Mg at 3.06–3.19 Å
Mg ×6 at 0.0000 0.0000 0.1649; neighbours 9 Mg at 3.07–3.10 Å, 3 Ag at 3.10 Å
Ag ×3 at 0.3333 0.6667 0.1667; neighbours 12 Mg at 3.04–3.10 Å
Volume 124.2 Å³ per formula unit, formation energy -20 kJ/mol

MgAg2
Space group Immm (No. 71), 6 atoms in the conventional cell
Cell: a = 3.317 Å, b = 3.389 Å, c = 9.228 Å
Mg ×2 at 0.5000 0.5000 0.0000; neighbours 10 Ag at 2.81–3.10 Å, 4 Mg at 3.32–3.39 Å
Ag ×4 at 0.0000 0.0000 0.8361; neighbours 5 Mg at 2.81–3.10 Å, 9 Ag at 2.85–3.39 Å
Volume 51.9 Å³ per formula unit, formation energy -42 kJ/mol

Mg26Ag7
Space group Fm-3 (No. 202), 264 atoms in the conventional cell
Cell: a = 17.559 Å
Mg ×48 at 0.0000 0.0887 0.8609; neighbours 2 Ag at 2.69–2.90 Å, 10 Mg at 3.03–3.25 Å
Mg ×24 at 0.7124 0.0000 0.0000; neighbours 2 Ag at 2.77 Å, 10 Mg at 3.04–3.30 Å
Mg ×8 at 0.7500 0.7500 0.7500; neighbours 12 Mg at 3.18 Å
Mg ×96 at 0.0960 0.7598 0.1546; neighbours 3 Ag at 2.75–3.08 Å, 9 Mg at 3.12–3.37 Å
Mg ×32 at 0.5931 0.5931 0.5931; neighbours 4 Ag at 2.83–3.04 Å, 9 Mg at 3.12–3.27 Å
Ag ×48 at 0.0000 0.1574 0.7238; neighbours 10 Mg at 2.69–3.08 Å, 1 Ag at 3.38 Å
Ag ×4 at 0.0000 0.0000 0.0000; neighbours 12 Mg at 2.90 Å
Ag ×4 at 0.0000 0.5000 0.0000; neighbours 8 Mg at 2.83 Å
Volume 676.8 Å³ per formula unit, formation energy -313 kJ/mol

# Polymorphs of LiMgAg2 (±7 meV/atom)

1) P4/mmm, 67.1 Å³ per formula unit, relative energy 3 meV/atom
   Li: 8 Ag at 2.79 Å, 4 Mg at 3.22 Å
   Mg: 8 Ag at 2.79 Å, 4 Li at 3.22 Å, 2 Mg at 3.25 Å
   Ag: 4 Li at 2.79 Å, 4 Mg at 2.79 Å, 6 Ag at 3.22–3.25 Å

2) Fm-3m, 66.8 Å³ per formula unit, relative energy 0 meV/atom
   Li: 8 Ag at 2.79 Å, 6 Mg at 3.22 Å
   Mg: 8 Ag at 2.79 Å, 6 Li at 3.22 Å
   Ag: 4 Mg at 2.79 Å, 4 Li at 2.79 Å, 6 Ag at 3.22 Å

# Polymorphs of AgMnO2

A) C2/m, 49.4 Å³ per formula unit, energy above the lowest 0 meV/atom; a = 5.538 Å, b = 2.891 Å, c = 6.308 Å, β = 101.9 °
   Mn (0.500, 0.000, 0.500): 6 O at 1.93–2.24 Å
   Ag (0.500, 0.500, 0.000): 2 O at 2.07 Å
   O (0.101, 0.000, 0.335): 3 Mn at 1.93–2.24 Å, 1 Ag at 2.07 Å

B) P-1, 49.4 Å³ per formula unit, energy above the lowest 0 meV/atom; a = 2.891 Å, b = 3.124 Å, c = 6.296 Å, α = 79.7 °, β = 89.7 °, γ = 62.4 °
   Mn (0.500, 0.000, 0.500): 6 O at 1.93–2.24 Å
   Ag (0.000, 0.000, 0.000): 2 O at 2.07 Å
   O (0.104, 0.796, 0.335): 3 Mn at 1.93–2.24 Å, 1 Ag at 2.07 Å

C) Cmcm, 49.5 Å³ per formula unit, energy above the lowest 0 meV/atom; a = 2.892 Å, b = 5.539 Å, c = 12.350 Å
   Mn (0.500, 0.500, 0.000): 6 O at 1.93–2.25 Å
   Ag (0.000, 0.631, 0.250): 2 O at 2.07 Å
   O (0.000, 0.639, 0.418): 3 Mn at 1.93–2.25 Å, 1 Ag at 2.07 Å